# Crystal structures (computed, machine-learned potential, ±0.7 kcal/mol per atom)

Li3CoPO5
Space group Pna2_1 (No. 33), 40 atoms in the conventional cell
Cell: a = 5.369 Å, b = 15.520 Å, c = 4.852 Å
Li ×4 at 0.6601 0.0945 0.0073; neighbours 4 O at 1.83–2.02 Å
Li ×4 at 0.6701 0.5033 0.0055; neighbours 4 O at 1.95–1.98 Å
Li ×4 at 0.3228 0.3042 0.4935; neighbours 4 O at 1.88–2.08 Å
Co ×4 at 0.1639 0.2033 0.0098; neighbours 4 O at 1.88–2.05 Å
P ×4 at 0.1707 0.5982 0.9991; neighbours 4 O at 1.53–1.55 Å
O ×4 at 0.3250 0.3072 0.1053; neighbours 2 Li at 1.83–1.88 Å, 2 Co at 1.88 Å
O ×4 at 0.3160 0.5197 0.1065; neighbours 1 P at 1.54 Å, 3 Li at 1.97–2.02 Å
O ×4 at 0.4012 0.9028 0.1027; neighbours 1 P at 1.53 Å, 3 Li at 1.97–2.02 Å
O ×4 at 0.3020 0.6823 0.0941; neighbours 1 P at 1.55 Å, 1 Co at 2.05 Å, 2 Li at 2.06–2.08 Å
O ×4 at 0.3258 0.0962 0.1800; neighbours 1 P at 1.55 Å, 2 Li at 1.95–1.98 Å, 1 Co at 2.05 Å
Volume 101.1 Å³ per formula unit, formation energy -541 kcal/mol

---

NaBaSr3Sb3O12
Space group C222_1 (No. 20), 80 atoms in the conventional cell
Cell: a = 11.394 Å, b = 11.602 Å, c = 8.067 Å
Ba ×4 at 0.0000 0.9983 0.2500; neighbours 12 O at 2.63–3.29 Å
Na ×4 at 0.2493 0.0000 0.0000; neighbours 6 O at 2.20–2.24 Å
Sr ×4 at 0.0000 0.5048 0.7500; neighbours 12 O at 2.55–3.14 Å
Sr ×8 at 0.2478 0.2497 0.2515; neighbours 12 O at 2.55–3.27 Å
Sb ×8 at 0.9992 0.7465 0.0001; neighbours 6 O at 1.87–2.07 Å
Sb ×4 at 0.7474 0.0000 0.0000; neighbours 6 O at 1.88–2.07 Å
O ×4 at 0.0000 0.7148 0.2500; neighbours 2 Sb at 2.05 Å, 3 Sr at 2.55–2.90 Å, 1 Ba at 3.29 Å
O ×4 at 0.0000 0.7753 0.7500; neighbours 2 Sb at 2.05 Å, 1 Ba at 2.63 Å, 3 Sr at 2.84–3.14 Å
O ×8 at 0.1184 0.8571 0.0270; neighbours 1 Sb at 1.88 Å, 1 Na at 2.24 Å, 2 Sr at 2.66–2.96 Å, 2 Ba at 2.78–3.10 Å
O ×8 at 0.1179 0.6355 0.5320; neighbours 1 Sb at 1.87 Å, 1 Na at 2.20 Å, 4 Sr at 2.65–3.10 Å
O ×8 at 0.2523 0.0308 0.2717; neighbours 1 Sb at 1.88 Å, 1 Na at 2.22 Å, 3 Sr at 2.55–3.27 Å, 1 Ba at 2.90 Å
O ×8 at 0.1281 0.8715 0.4690; neighbours 2 Sb at 2.07 Å, 2 Sr at 2.68–2.99 Å, 2 Ba at 2.72–3.09 Å
O ×8 at 0.6225 0.1219 0.9620; neighbours 2 Sb at 2.03 Å, 4 Sr at 2.59–3.12 Å
Volume 266.6 Å³ per formula unit, formation energy -1135 kcal/mol